## Crystal structures (computed, machine-learned potential, ±0.05 eV/atom)

CrCoP
Space group Pnma (No. 62), 12 atoms in the conventional cell
Cell: a = 5.764 Å, b = 3.521 Å, c = 6.655 Å
Cr ×4 at 0.4737 0.2500 0.3287
Co ×4 at 0.3568 0.2500 0.9361
P ×4 at 0.7363 0.2500 0.8759
Volume 33.8 Å³ per formula unit, formation energy -0.578 eV/atom

Bi2O3
Space group P2_1/c (No. 14), 20 atoms in the conventional cell
Cell: a = 5.826 Å, b = 8.132 Å, c = 7.502 Å, β = 113.16 °
Bi ×4 at 0.4589 0.4566 0.2243
Bi ×4 at 0.9758 0.3173 0.6401
O ×4 at 0.2338 0.4711 0.4911
O ×4 at 0.2646 0.4548 0.8715
O ×4 at 0.7243 0.3059 0.7925
Volume 81.7 Å³ per formula unit, formation energy -1.185 eV/atom